## Relaxed crystal structures (calculated, from a machine-learned potential, ±5 kJ/mol per atom)

### Na2U2O7
Space group Pm (No. 6), 11 atoms in the conventional cell
Cell: a = 6.313 Å, b = 3.956 Å, c = 6.849 Å, β = 111.02 °
Na ×1 at 0.5071 0.0000 0.5019; neighbours 7 O at 2.41–2.73 Å
Na ×1 at 0.5011 0.5000 0.0034; neighbours 8 O at 2.58–2.70 Å
U ×1 at 0.9977 0.0000 0.9837; neighbours 7 O at 1.84–2.46 Å
U ×1 at 0.9874 0.5000 0.5103; neighbours 6 O at 1.87–2.25 Å
O ×1 at 0.3034 0.5000 0.5914; neighbours 1 U at 1.87 Å, 3 Na at 2.55–2.64 Å
O ×1 at 0.3083 0.0000 0.1148; neighbours 1 U at 1.84 Å, 3 Na at 2.49–2.58 Å
O ×1 at 0.6703 0.5000 0.4093; neighbours 1 U at 1.87 Å, 3 Na at 2.42–2.60 Å
O ×1 at 0.6853 0.0000 0.8768; neighbours 1 U at 1.84 Å, 3 Na at 2.41–2.60 Å
O ×1 at 0.0428 0.5000 0.8530; neighbours 3 U at 2.23 Å, 1 Na at 2.70 Å
O ×1 at 0.9674 0.0000 0.6157; neighbours 3 U at 2.12–2.46 Å, 1 Na at 2.73 Å
O ×1 at 0.9582 0.5000 0.1826; neighbours 3 U at 2.19–2.46 Å, 1 Na at 2.70 Å
Volume 159.7 Å³ per formula unit, formation energy -3162 kJ/mol

---

### TbPdCu4
Space group F-43m (No. 216), 24 atoms in the conventional cell
Cell: a = 7.029 Å
Tb ×4 at 0.7500 0.7500 0.2500; neighbours 12 Cu at 2.92 Å, 4 Pd at 3.04 Å
Cu ×16 at 0.8740 0.6260 0.6260; neighbours 6 Cu at 2.47–2.51 Å, 3 Pd at 2.91 Å, 3 Tb at 2.92 Å
Pd ×4 at 0.5000 0.5000 0.5000; neighbours 12 Cu at 2.91 Å, 4 Tb at 3.04 Å
Volume 86.8 Å³ per formula unit, formation energy -204 kJ/mol